Crystal structures of SrLaCl5 (calculated, machine-learned potential, ±5 kJ/mol)

1) P2_1/c, 197.3 Å³ per formula unit, relative energy 45.4 kJ/mol
   Sr: 8 Cl at 2.95–3.11 Å
   La: 7 Cl at 2.74–2.97 Å
   Cl: 1 to 2 La at 2.74–2.97 Å, 1 to 2 Sr at 2.95–3.11 Å

2) Pmma, 194.6 Å³ per formula unit, relative energy 37.5 kJ/mol
   Sr: 8 Cl at 2.85–3.73 Å
   La: 8 Cl at 2.84–2.97 Å
   Cl: 1 to 2 La at 2.84–2.97 Å, 1 to 2 Sr at 2.85–3.73 Å

3) Pnma, 175.6 Å³ per formula unit, relative energy 0.0 kJ/mol
   Sr: 9 Cl at 2.90–3.70 Å
   La: 9 Cl at 2.82–3.06 Å
   Cl: 1 to 2 La at 2.82–3.06 Å, 1 to 2 Sr at 2.90–3.70 Å

4) C2/c, 178.6 Å³ per formula unit, relative energy 10.9 kJ/mol
   Sr: 10 Cl at 3.00–3.54 Å
   La: 8 Cl at 2.86–2.90 Å
   Cl: 1 to 2 La at 2.86–2.90 Å, 1 to 3 Sr at 3.00–3.54 Å

5) P2_1/c, 188.3 Å³ per formula unit, relative energy 22.6 kJ/mol
   Sr: 8 to 9 Cl at 2.93–3.69 Å
   La: 7 to 8 Cl at 2.74–3.16 Å
   Cl: 1 to 3 La at 2.74–3.16 Å, 0 to 3 Sr at 2.93–3.69 Å

6) P2_1/m, 196.6 Å³ per formula unit, relative energy 46.5 kJ/mol
   Sr: 7 Cl at 2.84–3.14 Å
   La: 8 Cl at 2.88–2.95 Å
   Cl: 0 to 3 La at 2.88–2.95 Å, 0 to 3 Sr at 2.84–3.14 Å

Crystal structures of SrLaEuNbO6 (±6 kJ/mol)

a) P-1, 148.2 Å³ per formula unit, energy above the lowest 0.0 kJ/mol
   Sr: 8 O at 2.48–3.05 Å
   La: 6 O at 2.37–2.40 Å
   Eu: 8 O at 2.46–3.05 Å
   Nb: 6 O at 1.99–2.01 Å
   O: 1 Nb at 1.99–2.01 Å, 1 La at 2.37–2.40 Å, 1 to 2 Sr at 2.48–3.05 Å, 1 to 2 Eu at 2.46–3.05 Å
b) F-43m, 157.2 Å³ per formula unit, energy above the lowest 151.9 kJ/mol
   Sr: 12 O at 3.03 Å
   La: 6 O at 2.31 Å
   Eu: 12 O at 3.03 Å
   Nb: 6 O at 1.97 Å
   O: 1 Nb at 1.97 Å, 1 La at 2.31 Å, 2 Sr at 3.03 Å, 2 Eu at 3.03 Å
c) P222, 151.3 Å³ per formula unit, energy above the lowest 49.3 kJ/mol
   Sr: 8 O at 2.48–3.10 Å
   La: 6 O at 2.36 Å
   Eu: 8 to 12 O at 2.48–3.10 Å
   Nb: 6 O at 1.99 Å
   O: 1 Nb at 1.99 Å, 1 La at 2.36 Å, 1 to 2 Eu at 2.48–3.10 Å, 1 to 2 Sr at 2.48–3.10 Å
d) P42_12, 150.0 Å³ per formula unit, energy above the lowest 54.3 kJ/mol
   Sr: 8 O at 2.61–2.95 Å
   La: 6 O at 2.33–2.37 Å
   Eu: 8 O at 2.61–2.95 Å
   Nb: 6 O at 1.98 Å
   O: 1 Nb at 1.98 Å, 1 La at 2.33–2.37 Å, 0 to 4 Sr at 2.61–2.95 Å, 0 to 4 Eu at 2.61–2.95 Å